# Relaxed crystal structures (computed, ±0.03 eV per atom)

Sc3TaO7
Space group Cmme (No. 67), 44 atoms in the conventional cell
Cell: a = 7.060 Å, b = 13.631 Å, c = 5.046 Å
Sc ×8 at 0.5000 0.1254 0.0275; neighbours 7 O at 1.92–2.52 Å
Sc ×4 at 0.7500 0.2500 0.5000; neighbours 6 O at 2.10–2.14 Å
Ta ×4 at 0.7500 0.0000 0.5000; neighbours 8 O at 2.10–2.13 Å
O ×8 at 0.0000 0.4800 0.7196; neighbours 2 Sc at 1.92–2.52 Å, 2 Ta at 2.10 Å
O ×16 at 0.7943 0.1268 0.2596; neighbours 3 Sc at 2.05–2.39 Å, 1 Ta at 2.13 Å
O ×4 at 0.0000 0.2500 0.7386; neighbours 4 Sc at 2.07–2.14 Å
Volume 121.4 Å³ per formula unit, formation energy −38.97 eV per formula unit

BeSmO3
Space group Cmm2 (No. 35), 10 atoms in the conventional cell
Cell: a = 4.488 Å, b = 5.113 Å, c = 4.343 Å
Sm ×2 at 0.0000 0.5000 0.0681; neighbours 12 O at 2.31–3.14 Å
Be ×2 at 0.0000 0.0000 0.5716; neighbours 5 O at 1.60–1.77 Å
O ×4 at 0.7500 0.7500 0.4601; neighbours 2 Be at 1.77 Å, 4 Sm at 2.41–3.14 Å
O ×2 at 0.0000 0.0000 0.9401; neighbours 1 Be at 1.60 Å, 4 Sm at 2.31–2.62 Å
Volume 49.8 Å³ per formula unit, formation energy −14.07 eV per formula unit